## Solid-state reactions, energies at 0 K (computed, machine-learned potential)

Rb2Te + SrI2 -> 2 RbI + SrTe
Formation energies (kcal/mol): Rb2Te -81; SrI2 -136; RbI -80; SrTe -93.
ΔE = 2×(-80) + 1×(-93) − 1×(-81) − 1×(-136) = -36 ± 4 kcal/mol

Ag2Se + ZnF2 -> 2 AgF + ZnSe
Formation energies (kcal/mol): Ag2Se -10; ZnF2 -185; AgF -49; ZnSe -43.
ΔE = 2×(-49) + 1×(-43) − 1×(-10) − 1×(-185) = 54 ± 4 kcal/mol

Cd3N2 + 2 AlCl3 -> 3 CdCl2 + 2 AlN
Formation energies (kcal/mol): Cd3N2 54.6; AlCl3 -169.9; CdCl2 -94.2; AlN -75.2.
ΔE = 3×(-94.2) + 2×(-75.2) − 1×(54.6) − 2×(-169.9) ≈ -148 ± 10 kcal/mol

3 ZnF2 + 2 YBr3 -> 3 ZnBr2 + 2 YF3
Formation energies (kcal/mol): ZnF2 -184.6; YBr3 -199.3; ZnBr2 -76.6; YF3 -414.5.
ΔE = 3×(-76.6) + 2×(-414.5) − 3×(-184.6) − 2×(-199.3) ≈ -106 ± 3 kcal/mol

Sc2S3 + 2 GdN -> 2 ScN + Gd2S3
Formation energies (kcal/mol): Sc2S3 -255; GdN -81; ScN -99; Gd2S3 -276.
ΔE = 2×(-99) + 1×(-276) − 1×(-255) − 2×(-81) = -57 ± 7 kcal/mol

2 LiCl + SrBr2 -> 2 LiBr + SrCl2
Formation energies (kcal/mol): LiCl -98.0; SrBr2 -169.7; LiBr -82.4; SrCl2 -200.2.
ΔE = 2×(-82.4) + 1×(-200.2) − 2×(-98.0) − 1×(-169.7) ≈ 1 ± 1.2 kcal/mol

* * *

3 Rb2Te + 2 GaF3 = 6 RbF + Ga2Te3
Formation energies (kcal/mol): Rb2Te -81.1; GaF3 -271.3; RbF -133.3; Ga2Te3 -47.1.
ΔE = 6×(-133.3) + 1×(-47.1) − 3×(-81.1) − 2×(-271.3) ≈ -61 ± 12 kcal/mol

BeI2 + CdBr2 = BeBr2 + CdI2
Formation energies (kcal/mol): BeI2 -50; CdBr2 -73; BeBr2 -85; CdI2 -49.
ΔE = 1×(-85) + 1×(-49) − 1×(-50) − 1×(-73) = -11 ± 1 kcal/mol

3 Rb2O + La2Se3 = 3 Rb2Se + La2O3
Formation energies (kcal/mol): Rb2O -77.4; La2Se3 -265.5; Rb2Se -86.4; La2O3 -428.3.
ΔE = 3×(-86.4) + 1×(-428.3) − 3×(-77.4) − 1×(-265.5) ≈ -190 ± 10 kcal/mol